Relaxed crystal structures (calculated, from a machine-learned potential, ±0.7 kcal/mol per atom)

### BaB2F8
Space group P-1 (No. 2), 22 atoms in the conventional cell
Cell: a = 5.298 Å, b = 6.538 Å, c = 9.457 Å, α = 109.55 °, β = 94.90 °, γ = 90.79 °
Ba ×2 at 0.2138 0.5555 0.2721; neighbours 12 F at 2.66–3.11 Å
B ×2 at 0.7194 0.2784 0.0372; neighbours 4 F at 1.39–1.42 Å
B ×2 at 0.7549 0.7955 0.5246; neighbours 4 F at 1.38–1.41 Å
F ×2 at 0.7746 0.5030 0.0644; neighbours 1 B at 1.42 Å, 2 Ba at 2.85–3.08 Å
F ×2 at 0.4974 0.2586 0.1003; neighbours 1 B at 1.39 Å, 1 Ba at 2.66 Å
F ×2 at 0.9775 0.7160 0.5723; neighbours 1 B at 1.40 Å, 2 Ba at 2.88–3.06 Å
F ×2 at 0.2338 0.9809 0.4278; neighbours 1 B at 1.38 Å, 1 Ba at 2.67 Å
F ×2 at 0.9212 0.2040 0.1069; neighbours 1 B at 1.39 Å, 1 Ba at 2.69 Å
F ×2 at 0.7241 0.7097 0.3654; neighbours 1 B at 1.41 Å, 2 Ba at 2.83–2.90 Å
F ×2 at 0.5503 0.7168 0.5780; neighbours 1 B at 1.40 Å, 2 Ba at 2.86–3.11 Å
F ×2 at 0.6943 0.1751 0.8824; neighbours 1 B at 1.39 Å, 1 Ba at 2.70 Å
Volume 153.6 Å³ per formula unit, formation energy -886 kcal/mol

### BaGaBO3F2
Space group P6_3/m (No. 176), 16 atoms in the conventional cell
Cell: a = 4.868 Å, c = 9.493 Å
Ba ×2 at 0.0000 0.0000 0.0000; neighbours 6 F at 2.84 Å, 6 O at 2.91 Å
Ga ×2 at 0.3333 0.6667 0.2500; neighbours 3 O at 1.85 Å, 2 F at 1.95 Å
B ×2 at 0.6667 0.3333 0.2500; neighbours 3 O at 1.37 Å
O ×6 at 0.9354 0.6264 0.2500; neighbours 1 B at 1.37 Å, 1 Ga at 1.85 Å, 2 Ba at 2.91 Å
F ×4 at 0.3333 0.6667 0.4551; neighbours 1 Ga at 1.95 Å, 3 Ba at 2.84 Å
Volume 97.4 Å³ per formula unit, formation energy -582 kcal/mol
Same arrangement of atoms: BaAlBO3F2

### Ba8B5N10F
Space group P-1 (No. 2), 96 atoms in the conventional cell
Cell: a = 4.186 Å, b = 20.874 Å, c = 20.877 Å, α = 91.78 °, β = 93.05 °, γ = 90.00 °
Ba ×2 at 0.7843 0.5835 0.5090; neighbours 6 N at 2.82–2.90 Å
Ba ×2 at 0.6678 0.1165 0.8037; neighbours 7 N at 2.70–3.17 Å
Ba ×2 at 0.8809 0.7935 0.3396; neighbours 1 F at 2.67 Å, 5 N at 2.75–3.04 Å
Ba ×2 at 0.6413 0.5044 0.8192; neighbours 7 N at 2.70–3.22 Å
Ba ×2 at 0.9030 0.5860 0.3303; neighbours 7 N at 2.71–3.19 Å
Ba ×2 at 0.8838 0.3906 0.3070; neighbours 7 N at 2.71–3.14 Å
Ba ×2 at 0.9233 0.1958 0.2962; neighbours 7 N at 2.69–3.36 Å
Ba ×2 at 0.6241 0.9214 0.8316; neighbours 8 N at 2.73–3.58 Å
Ba ×2 at 0.8694 0.0005 0.3202; neighbours 8 N at 2.71–3.65 Å
Ba ×2 at 0.7093 0.2497 0.4743; neighbours 2 F at 2.66–2.72 Å, 4 N at 2.78–2.83 Å
Ba ×2 at 0.9376 0.3360 0.9774; neighbours 2 F at 2.66–2.69 Å, 4 N at 2.78–2.80 Å
Ba ×1 at 0.5000 0.5000 0.0000; neighbours 6 N at 2.81–2.89 Å
Ba ×2 at 0.7916 0.9202 0.5140; neighbours 1 F at 2.64 Å, 5 N at 2.78–2.89 Å
Ba ×2 at 0.5453 0.8346 0.0184; neighbours 1 F at 2.66 Å, 5 N at 2.78–2.85 Å
Ba ×2 at 0.6261 0.7092 0.8394; neighbours 1 F at 2.65 Å, 5 N at 2.75–3.04 Å
Ba ×2 at 0.3636 0.6916 0.2014; neighbours 7 N at 2.67–3.19 Å
Ba ×1 at 0.0000 0.0000 0.0000; neighbours 6 N at 2.79–2.97 Å
B ×2 at 0.3642 0.6742 0.3879; neighbours 2 N at 1.34 Å
B ×2 at 0.4972 0.1113 0.3561; neighbours 2 N at 1.34 Å
B ×2 at 0.9028 0.1623 0.1118; neighbours 2 N at 1.34 Å
B ×2 at 0.6669 0.7028 0.6477; neighbours 2 N at 1.34 Å
B ×2 at 0.9175 0.7833 0.1469; neighbours 2 N at 1.34 Å
B ×2 at 0.6547 0.0803 0.6185; neighbours 2 N at 1.34 Å
B ×2 at 0.4997 0.5159 0.6302; neighbours 2 N at 1.34–1.35 Å
B ×2 at 0.9044 0.4096 0.1190; neighbours 2 N at 1.34 Å
B ×2 at 0.2589 0.0317 0.8667; neighbours 2 N at 1.34 Å
B ×2 at 0.2391 0.4024 0.8587; neighbours 2 N at 1.34 Å
N ×2 at 0.6347 0.5104 0.6901; neighbours 1 B at 1.35 Å, 5 Ba at 2.70–3.02 Å
N ×2 at 0.5929 0.1108 0.6743; neighbours 1 B at 1.35 Å, 5 Ba at 2.70–3.24 Å
N ×2 at 0.8822 0.9845 0.1911; neighbours 1 B at 1.35 Å, 5 Ba at 2.71–3.13 Å
N ×2 at 0.8106 0.6942 0.5924; neighbours 1 B at 1.34 Å, 5 Ba at 2.78–3.36 Å
N ×2 at 0.3241 0.8708 0.5914; neighbours 1 B at 1.34 Å, 5 Ba at 2.82–3.34 Å
N ×2 at 0.4170 0.6964 0.3294; neighbours 1 B at 1.35 Å, 5 Ba at 2.67–3.15 Å
N ×2 at 0.9961 0.5624 0.9333; neighbours 1 B at 1.34 Å, 4 Ba at 2.78–2.96 Å
N ×2 at 0.6891 0.4769 0.4227; neighbours 1 B at 1.34 Å, 5 Ba at 2.82–3.19 Å
N ×2 at 0.6392 0.9076 0.7013; neighbours 1 B at 1.35 Å, 5 Ba at 2.73–3.20 Å
N ×2 at 0.8453 0.1935 0.1675; neighbours 1 B at 1.35 Å, 5 Ba at 2.69–3.27 Å
N ×2 at 0.4493 0.0459 0.9187; neighbours 1 B at 1.34 Å, 5 Ba at 2.78–3.23 Å
N ×2 at 0.1606 0.6124 0.8230; neighbours 1 B at 1.35 Å, 5 Ba at 2.71–3.13 Å
N ×2 at 0.8256 0.7882 0.2078; neighbours 1 B at 1.35 Å, 5 Ba at 2.75–3.03 Å
N ×2 at 0.8937 0.5909 0.2009; neighbours 1 B at 1.35 Å, 5 Ba at 2.71–3.06 Å
N ×2 at 0.4222 0.3940 0.9122; neighbours 1 B at 1.34 Å, 5 Ba at 2.79–3.22 Å
N ×2 at 0.7341 0.0427 0.5686; neighbours 1 B at 1.34 Å, 5 Ba at 2.78–3.65 Å
N ×2 at 0.0254 0.8765 0.9380; neighbours 1 B at 1.34 Å, 5 Ba at 2.83–3.58 Å
N ×2 at 0.2801 0.6452 0.4409; neighbours 1 B at 1.34 Å, 4 Ba at 2.78–2.96 Å
N ×2 at 0.0663 0.7804 0.0919; neighbours 1 B at 1.34 Å, 5 Ba at 2.79–3.19 Å
N ×2 at 0.4314 0.2892 0.2923; neighbours 1 B at 1.34 Å, 5 Ba at 2.75–3.14 Å
F ×2 at 0.4481 0.2828 0.0353; neighbours 4 Ba at 2.65–2.69 Å
F ×2 at 0.2163 0.1980 0.5351; neighbours 4 Ba at 2.64–2.72 Å
Volume 455.2 Å³ per formula unit, formation energy -751 kcal/mol

### Ba3B6O11F2
Space group P2_1 (No. 4), 44 atoms in the conventional cell
Cell: a = 6.532 Å, b = 8.483 Å, c = 9.637 Å, β = 101.23 °
Ba ×2 at 0.4944 0.5659 0.2599; neighbours 2 F at 2.51–2.57 Å, 9 O at 2.73–3.49 Å
Ba ×2 at 0.0626 0.9195 0.0415; neighbours 2 F at 2.53 Å, 8 O at 2.73–3.47 Å
Ba ×2 at 0.9371 0.9125 0.4639; neighbours 2 F at 2.53–2.55 Å, 9 O at 2.68–3.29 Å
B ×2 at 0.4207 0.9384 0.3635; neighbours 4 O at 1.45–1.52 Å
B ×2 at 0.5063 0.7457 0.9520; neighbours 3 O at 1.37 Å
B ×2 at 0.2122 0.1850 0.2967; neighbours 3 O at 1.36 Å
B ×2 at 0.4165 0.7130 0.5657; neighbours 4 O at 1.45–1.52 Å
B ×2 at 0.8103 0.2069 0.2332; neighbours 4 O at 1.44–1.51 Å
B ×2 at 0.5931 0.9698 0.1341; neighbours 4 O at 1.44–1.51 Å
O ×2 at 0.7896 0.0420 0.1954; neighbours 2 B at 1.44 Å, 2 Ba at 2.74–2.80 Å
O ×2 at 0.3242 0.8055 0.8760; neighbours 2 B at 1.37–1.49 Å, 2 Ba at 2.73–2.93 Å
O ×2 at 0.4946 0.8886 0.2346; neighbours 2 B at 1.44–1.48 Å, 3 Ba at 2.75–3.28 Å
O ×2 at 0.3853 0.2751 0.3421; neighbours 2 B at 1.36–1.52 Å, 2 Ba at 2.73–3.29 Å
O ×2 at 0.2353 0.7443 0.6304; neighbours 2 B at 1.44–1.46 Å, 3 Ba at 2.68–3.31 Å
O ×2 at 0.0306 0.2607 0.2349; neighbours 2 B at 1.38–1.51 Å, 3 Ba at 2.94–3.47 Å
O ×2 at 0.5585 0.0433 0.4589; neighbours 2 B at 1.46–1.47 Å, 2 Ba at 2.70–2.80 Å
O ×2 at 0.6446 0.8456 0.0338; neighbours 2 B at 1.37–1.51 Å, 3 Ba at 2.79–3.49 Å
O ×2 at 0.2160 0.0250 0.3124; neighbours 2 B at 1.37–1.52 Å, 2 Ba at 2.72–2.76 Å
O ×2 at 0.3761 0.7923 0.4295; neighbours 2 B at 1.45 Å, 2 Ba at 2.73–3.12 Å
O ×2 at 0.5538 0.5887 0.9493; neighbours 2 B at 1.37–1.51 Å, 2 Ba at 2.87–3.10 Å
F ×2 at 0.8680 0.1331 0.8861; neighbours 3 Ba at 2.53–2.57 Å
F ×2 at 0.8578 0.6300 0.3880; neighbours 3 Ba at 2.51–2.55 Å
Volume 261.9 Å³ per formula unit, formation energy -1602 kcal/mol

### BaBOF3
Space group Pnma (No. 62), 24 atoms in the conventional cell
Cell: a = 9.168 Å, b = 5.043 Å, c = 6.772 Å
Ba ×4 at 0.6916 0.7500 0.8260; neighbours 3 O at 2.65–2.81 Å, 9 F at 2.76–3.23 Å
B ×4 at 0.5787 0.7500 0.3231; neighbours 1 O at 1.35 Å, 3 F at 1.43–1.48 Å
O ×4 at 0.7999 0.2500 0.9347; neighbours 1 B at 1.35 Å, 3 Ba at 2.65–2.81 Å
F ×4 at 0.9385 0.7500 0.0841; neighbours 1 B at 1.43 Å, 3 Ba at 2.86–3.23 Å
F ×8 at 0.4298 0.0247 0.8161; neighbours 1 B at 1.48 Å, 3 Ba at 2.76–2.90 Å
Volume 78.3 Å³ per formula unit, formation energy -484 kcal/mol

### Ba3Sr4B3O9F5
Space group P6_3mc (No. 186), 48 atoms in the conventional cell
Cell: a = 10.666 Å, c = 7.016 Å
Ba ×6 at 0.8587 0.7175 0.4957; neighbours 7 O at 2.68–2.99 Å, 3 F at 2.70–3.08 Å
Sr ×2 at 0.3333 0.6667 0.7660; neighbours 4 F at 2.39–2.44 Å, 6 O at 2.83 Å
Sr ×6 at 0.0719 0.5359 0.3380; neighbours 3 F at 2.41–2.48 Å, 6 O at 2.50–2.83 Å
B ×6 at 0.1887 0.8113 0.5582; neighbours 3 O at 1.37 Å
O ×6 at 0.1654 0.8346 0.3718; neighbours 1 B at 1.38 Å, 3 Ba at 2.68–2.99 Å, 2 Sr at 2.83 Å
O ×12 at 0.3117 0.9100 0.6526; neighbours 1 B at 1.37 Å, 3 Sr at 2.50–2.83 Å, 2 Ba at 2.86–2.90 Å
F ×2 at 0.0000 0.0000 0.5927; neighbours 3 Ba at 2.70 Å
F ×2 at 0.3333 0.6667 0.4180; neighbours 4 Sr at 2.44–2.48 Å
F ×6 at 0.1554 0.5777 0.0133; neighbours 3 Sr at 2.39–2.43 Å, 2 Ba at 3.08 Å
Volume 345.6 Å³ per formula unit, formation energy -1943 kcal/mol